## Crystal structures (computed, ±1.2 kcal/mol per atom)

Sr3W2O9
Space group R-3c (No. 167), 84 atoms in the conventional cell
Cell: a = 9.708 Å, c = 13.453 Å
Sr ×18 at 0.0000 0.3255 0.2500; neighbours 12 O at 2.68–2.90 Å
W ×12 at 0.3333 0.6667 0.5247; neighbours 6 O at 1.80–2.07 Å
O ×36 at 0.9960 0.1667 0.0859; neighbours 1 W at 1.80 Å, 4 Sr at 2.68–2.90 Å
O ×18 at 0.1816 0.5150 0.4167; neighbours 2 W at 2.07 Å, 4 Sr at 2.74–2.88 Å
Volume 183.0 Å³ per formula unit, formation energy −925 kcal/mol

Be15Hf6Co8
Space group Fm-3m (No. 225), 116 atoms in the conventional cell
Cell: a = 10.936 Å
Hf ×24 at 0.7867 0.0000 0.0000; neighbours 4 Co at 2.62 Å, 9 Be at 2.76–3.14 Å, 4 Hf at 3.30 Å
Be ×32 at 0.8227 0.3227 0.3227; neighbours 6 Be at 2.24 Å, 3 Co at 2.30 Å, 3 Hf at 2.77 Å
Be ×24 at 0.0000 0.2500 0.7500; neighbours 4 Be at 2.24 Å, 4 Co at 2.37 Å, 4 Hf at 2.76 Å
Be ×4 at 0.0000 0.0000 0.5000; neighbours 8 Co at 2.37 Å, 6 Hf at 3.14 Å
Co ×32 at 0.6252 0.1252 0.1252; neighbours 7 Be at 2.30–2.37 Å, 3 Hf at 2.62 Å, 3 Co at 2.74 Å
Volume 327.0 Å³ per formula unit, formation energy −219 kcal/mol

Cu10Mn2Sb4S13
Space group I-42m (No. 121), 58 atoms in the conventional cell
Cell: a = 10.296 Å, c = 10.648 Å
Mn ×4 at 0.5000 0.5000 0.7742; neighbours 3 S at 2.38–2.40 Å
Cu ×8 at 0.0000 0.2598 0.0000; neighbours 4 S at 2.31–2.33 Å
Cu ×4 at 0.0000 0.5000 0.2500; neighbours 4 S at 2.31 Å
Cu ×8 at 0.7792 0.0000 0.5000; neighbours 3 S at 2.24–2.27 Å
Sb ×8 at 0.2301 0.2301 0.7412; neighbours 3 S at 2.41–2.44 Å
S ×2 at 0.5000 0.5000 0.0000; neighbours 4 Cu at 2.27 Å, 2 Mn at 2.40 Å
S ×8 at 0.3763 0.3763 0.6282; neighbours 2 Cu at 2.33 Å, 1 Mn at 2.38 Å, 1 Sb at 2.44 Å
S ×16 at 0.6381 0.8881 0.3822; neighbours 3 Cu at 2.24–2.31 Å, 1 Sb at 2.41 Å
Volume 564.4 Å³ per formula unit, formation energy −283 kcal/mol